CaUO4 polymorphs (computed, from a machine-learned potential, ±4 kJ/mol)

A) P4/mmm, 73.1 Å³ per formula unit, energy above the lowest 59.1 kJ/mol
   Ca: 8 O at 2.37 Å
   U: 8 O at 2.20 Å
   O: 2 U at 2.20 Å, 2 Ca at 2.37 Å
B) R-3m, 75.4 Å³ per formula unit, energy above the lowest 0.0 kJ/mol
   Ca: 8 O at 2.41–2.43 Å
   U: 8 O at 1.96–2.29 Å
   O: 3 U at 2.29 Å, 1 Ca at 2.41 Å
   O: 1 U at 1.96 Å, 3 Ca at 2.43 Å


CaV2O4 polymorphs (±1.1 kcal/mol)

1) P2_1/c, 73.2 Å³ per formula unit, energy above the lowest 0.0 kcal/mol
   Ca: 8 O at 2.34–2.53 Å
   V: 6 O at 1.96–2.10 Å
   O: 3 V at 1.96–2.10 Å, 2 Ca at 2.34–2.53 Å
2) P3, 83.8 Å³ per formula unit, energy above the lowest 18.9 kcal/mol
   Ca: 4 to 6 O at 2.15–2.30 Å
   V: 4 to 6 O at 1.93–2.27 Å
   O: 2 to 4 V at 1.93–2.27 Å, 0 to 2 Ca at 2.15–2.30 Å
3) Cm, 82.9 Å³ per formula unit, energy above the lowest 28.8 kcal/mol
   Ca: 4 to 6 O at 2.15–2.34 Å
   V: 4 to 6 O at 1.89–2.17 Å
   O: 2 to 4 V at 1.89–2.17 Å, 0 to 2 Ca at 2.15–2.34 Å
4) Fd-3m, 83.6 Å³ per formula unit, energy above the lowest 14.0 kcal/mol
   Ca: 4 O at 2.17 Å
   V: 6 O at 2.04 Å
   O: 3 V at 2.04 Å, 1 Ca at 2.17 Å